Mixtures of solids and their lowest-energy products at 0 K (calculated, machine-learned potential)

PmBr3 + HfBr4: no products of lower energy found
As2O3 + 2 Ac ⟶ 2 As + Ac2O3   -1100 ± 13 kJ/mol
Tm2S3 + Al: no products of lower energy found
BiBr3 + PrBr3: no products of lower energy found
AsCl5 + SiCl4: no products of lower energy found
2 HI + 2 Na ⟶ H2 + 2 NaI   -580 ± 30 kJ/mol

* * *

3 GeI2 + 2 Bi = 3 Ge + 2 BiI3
Formation energies (eV): GeI2 -0.926; Bi 0.000; Ge 0.000; BiI3 -1.588.
ΔE = 3×(0.000) + 2×(-1.588) − 3×(-0.926) − 2×(0.000) ≈ -0.40 ± 0.2 eV

GdBr3 + Mg: no products of lower energy found

Np2O5 + H2O: no products of lower energy found

5 Ce2Te3 + 2 WTe2 = 2 W + Ce10Te19
Formation energies (eV): Ce2Te3 -8.829; WTe2 -0.467; W 0.000; Ce10Te19 -46.351.
ΔE = 2×(0.000) + 1×(-46.351) − 5×(-8.829) − 2×(-0.467) ≈ -1.27 ± 1.2 eV

Cs2S + Hf: no products of lower energy found

PtS2 + In2S3: no products of lower energy found